## Lowest-energy products of mixtures of solids, 0 K (computed, from a machine-learned potential)

BCl3 + Nd -> B + NdCl3   -6.15 ± 0.1 eV
TmN + P3N5: no products of lower energy found
3 IrO2 + 4 Fe -> 3 Ir + 2 Fe2O3   -9.45 ± 0.3 eV
ZrCl4 + ScCl3: no products of lower energy found


Pr2S3 + Tb = 2 PrS + TbS   -1.92 ± 0.2 eV
MoO2 + Pu = Mo + PuO2   -4.73 ± 0.08 eV
2 AsF3 + 3 Hg2F2 = 2 Hg + 2 Hg2AsF6   -0.18 ± 0.4 eV


2 PbBr2 + CsBr ⟶ CsPb2Br5   -7 ± 1.3 kcal/mol
MgI2 + 2 Li ⟶ Mg + 2 LiI   -42 ± 2 kcal/mol
FeCl2 + Sm ⟶ Fe + SmCl2   -109 ± 1.8 kcal/mol
RbF + 3 SmF3 ⟶ RbSm3F10   -7 ± 2 kcal/mol
AuBr3 + InBr3: no products of lower energy found
PrCl3 + MgCl2: no products of lower energy found


La2O3 + TcO2: no products of lower energy found

OsSe2 + Lu2Se3: no products of lower energy found

CuCl2 + CsCl -> CsCuCl3
Formation energies (kJ/mol): CuCl2 -218; CsCl -444; CsCuCl3 -693.
ΔE = 1×(-693) − 1×(-218) − 1×(-444) = -31 ± 4 kJ/mol


3 TaCl5 + 5 Ho → 3 Ta + 5 HoCl3   -22.99 ± 0.5 eV
4 AgCl + Pa → 4 Ag + PaCl4   -5.81 ± 0.18 eV
HgSe + Lu2Se3: no products of lower energy found
H2S + Hg: no products of lower energy found


SnO2 + Re: no products of lower energy found
ThSe2 + K2Se: no products of lower energy found
CuO + Y2O3: no products of lower energy found
H2S + WS2: no products of lower energy found